Relaxed crystal structures (computed, from a machine-learned potential, ±6 kJ/mol per atom)

### Nb3MoSe8
Space group Pm (No. 6), 12 atoms in the conventional cell
Cell: a = 5.894 Å, b = 3.401 Å, c = 12.738 Å, β = 98.92 °
Nb ×1 at 0.6661 0.5000 0.4985; neighbours 6 Se at 2.58 Å
Nb ×1 at 0.6722 0.0000 0.9989; neighbours 6 Se at 2.57–2.60 Å
Nb ×1 at 0.1671 0.0000 0.4984; neighbours 6 Se at 2.58 Å
Mo ×1 at 0.1605 0.5000 0.9989; neighbours 6 Se at 2.54 Å
Se ×1 at 0.2852 0.0000 0.8703; neighbours 2 Mo at 2.55 Å, 1 Nb at 2.59 Å
Se ×1 at 0.7887 0.0000 0.3652; neighbours 3 Nb at 2.58 Å
Se ×1 at 0.7917 0.5000 0.8661; neighbours 1 Mo at 2.54 Å, 2 Nb at 2.57 Å
Se ×1 at 0.2885 0.5000 0.3651; neighbours 3 Nb at 2.58 Å
Se ×1 at 0.8811 0.5000 0.1322; neighbours 1 Mo at 2.54 Å, 2 Nb at 2.58 Å
Se ×1 at 0.8782 0.0000 0.6320; neighbours 3 Nb at 2.59 Å
Se ×1 at 0.3714 0.0000 0.1279; neighbours 2 Mo at 2.55 Å, 1 Nb at 2.60 Å
Se ×1 at 0.3779 0.5000 0.6325; neighbours 3 Nb at 2.59 Å
Volume 252.2 Å³ per formula unit, formation energy -1046 kJ/mol

---

### Er3Fe5O12
Space group Ia-3d (No. 230), 160 atoms in the conventional cell
Cell: a = 12.301 Å
Er ×24 at 0.8750 0.5000 0.2500; neighbours 8 O at 2.34–2.40 Å
Fe ×16 at 0.7500 0.2500 0.7500; neighbours 6 O at 2.02 Å
Fe ×24 at 0.7500 0.1250 0.0000; neighbours 4 O at 1.86 Å
O ×96 at 0.4418 0.1510 0.0263; neighbours 2 Fe at 1.86–2.02 Å, 2 Er at 2.34–2.40 Å
Volume 232.7 Å³ per formula unit, formation energy -4988 kJ/mol
Same arrangement of atoms: Pr3Fe5O12, Tm3Al5O12, Tm3Fe5O12, Lu3Fe5O12

---

### PrBi2BrO4
Space group P4/mmm (No. 123), 8 atoms in the conventional cell
Cell: a = 3.917 Å, c = 9.153 Å
Pr ×1 at 0.5000 0.5000 0.0000; neighbours 8 O at 2.44 Å
Bi ×2 at 0.0000 0.0000 0.7227; neighbours 4 O at 2.24 Å, 4 Br at 3.44 Å
Br ×1 at 0.5000 0.5000 0.5000; neighbours 8 Bi at 3.44 Å
O ×4 at 0.5000 0.0000 0.8404; neighbours 2 Bi at 2.24 Å, 2 Pr at 2.44 Å
Volume 140.5 Å³ per formula unit, formation energy -1607 kJ/mol
Same arrangement of atoms: TmBi2BrO4, YBi2ClO4, YbBi2BrO4, LaBi2ClO4

---

### PbC
Space group P6_3mc (No. 186), 4 atoms in the conventional cell
Cell: a = 3.694 Å, c = 6.049 Å
Pb ×2 at 0.3333 0.6667 0.3752; neighbours 4 C at 2.26 Å
C ×2 at 0.3333 0.6667 0.9998; neighbours 4 Pb at 2.26 Å
Volume 35.7 Å³ per formula unit, formation energy 273 kJ/mol
Same arrangement of atoms: MnS, InSb, AlSb, MgS

---

### MgMnInS4
Space group C2/c (No. 15), 28 atoms in the conventional cell
Cell: a = 10.204 Å, b = 10.251 Å, c = 7.509 Å, β = 132.45 °
Mg ×4 at 0.0000 0.8713 0.2500; neighbours 4 S at 2.44 Å
Mn ×4 at 0.0000 0.5000 0.5000; neighbours 6 S at 2.38–2.71 Å
In ×4 at 0.7500 0.7500 0.5000; neighbours 6 S at 2.56–2.63 Å
S ×8 at 0.7278 0.0004 0.9885; neighbours 2 Mn at 2.38–2.71 Å, 1 Mg at 2.44 Å, 1 In at 2.56 Å
S ×8 at 0.5137 0.7676 0.0259; neighbours 1 Mn at 2.39 Å, 1 Mg at 2.44 Å, 2 In at 2.57–2.63 Å
Volume 144.9 Å³ per formula unit, formation energy -690 kJ/mol

---

### LaNp3
Space group Pm-3m (No. 221), 4 atoms in the conventional cell
Cell: a = 4.759 Å
La ×1 at 0.0000 0.0000 0.0000; neighbours 12 Np at 3.37 Å, 6 La at 4.76 Å
Np ×3 at 0.0000 0.5000 0.5000; neighbours 8 Np at 3.37 Å, 4 La at 3.37 Å
Volume 107.8 Å³ per formula unit, formation energy 159 kJ/mol
Same arrangement of atoms: LuTl3, TbTl3, YGa3, ScPt3

---

### ZnH6C2O6
Space group P2_1/c (No. 14), 60 atoms in the conventional cell
Cell: a = 8.625 Å, b = 7.016 Å, c = 9.313 Å, β = 97.97 °
Zn ×2 at 0.5000 0.0000 0.5000; neighbours 6 O at 2.05–2.17 Å
Zn ×2 at 0.0000 0.5000 0.5000; neighbours 6 O at 2.06–2.12 Å
H ×4 at 0.3005 0.1032 0.2669; neighbours 1 O at 0.97 Å
H ×4 at 0.4672 0.1555 0.2282; neighbours 1 O at 0.98 Å
H ×4 at 0.7615 0.1089 0.4487; neighbours 1 O at 0.98 Å
H ×4 at 0.7864 0.8911 0.4838; neighbours 1 O at 0.98 Å
H ×4 at 0.9194 0.2219 0.7326; neighbours 1 C at 1.09 Å
H ×4 at 0.3259 0.4667 0.3839; neighbours 1 C at 1.10 Å
C ×4 at 0.0307 0.2851 0.7799; neighbours 1 H at 1.09 Å, 2 O at 1.25 Å
C ×4 at 0.3250 0.8905 0.9315; neighbours 1 H at 1.10 Å, 2 O at 1.26 Å
O ×4 at 0.4086 0.1277 0.3087; neighbours 2 H at 0.97 Å, 1 Zn at 2.05 Å
O ×4 at 0.7176 0.9815 0.4258; neighbours 2 H at 0.98 Å, 1 Zn at 2.09 Å
O ×4 at 0.0867 0.2361 0.9066; neighbours 1 C at 1.26 Å, 1 Zn at 2.06 Å
O ×4 at 0.0959 0.4014 0.7053; neighbours 1 C at 1.25 Å, 1 Zn at 2.09 Å
O ×4 at 0.4360 0.7192 0.4144; neighbours 1 C at 1.26 Å, 1 Zn at 2.17 Å
O ×4 at 0.2119 0.6533 0.4982; neighbours 1 C at 1.26 Å, 1 Zn at 2.12 Å
Volume 139.5 Å³ per formula unit, formation energy -1683 kJ/mol

---

### Na14Sc4Hf4Si9S3O48
Space group P1 (No. 1), 246 atoms in the conventional cell
Cell: a = 9.079 Å, b = 15.737 Å, c = 21.966 Å, α = 90.46 °, β = 90.18 °, γ = 90.02 °
Na: neighbours 6 to 9 O at 2.31–3.04 Å
Hf: neighbours 6 O at 1.91–2.31 Å
Sc: neighbours 6 O at 1.96–2.43 Å
Si: neighbours 4 O at 1.60–1.66 Å
S: neighbours 4 O at 1.45–1.50 Å
O: neighbours 0 to 1 Si at 1.60–1.66 Å, 0 to 1 Sc at 1.96–2.43 Å, 0 to 3 Na at 2.31–3.04 Å, 0 to 1 S at 1.45–1.50 Å, 0 to 1 Hf at 1.91–2.31 Å
Volume 1046.1 Å³ per formula unit, formation energy -23071 kJ/mol

Relaxed crystal structure (±0.05 eV/atom)

### CaPt2
Space group Fd-3m (No. 227), 24 atoms in the conventional cell, origin choice 2
Cell: a = 7.607 Å
Ca ×8 at 0.6250 0.6250 0.6250; neighbours 12 Pt at 3.15 Å, 4 Ca at 3.29 Å
Pt ×16 at 0.2500 0.5000 0.7500; neighbours 6 Pt at 2.69 Å, 6 Ca at 3.15 Å
Volume 55.0 Å³ per formula unit, formation energy -0.840 eV/atom
Same arrangement of atoms: SmFe2, Mg2Gd, TbPt2, YZn2